Relaxed crystal structures (computed, machine-learned potential, ±0.03 eV/atom)

### Ca11YAl15Cr4SiO48
Space group C2 (No. 5), 160 atoms in the conventional cell
Cell: a = 16.988 Å, b = 12.000 Å, c = 12.011 Å, β = 134.94 °
Ca ×4 at 0.2535 0.0070 0.1229; neighbours 8 O at 2.30–2.66 Å
Ca ×4 at 0.8795 0.2509 0.6316; neighbours 8 O at 2.33–2.54 Å
Ca ×4 at 0.7504 0.4949 0.6217; neighbours 8 O at 2.32–2.62 Å
Ca ×2 at 0.0000 0.6203 0.5000; neighbours 8 O at 2.33–2.56 Å
Ca ×2 at 0.0000 0.3757 0.0000; neighbours 8 O at 2.34–2.55 Å
Ca ×4 at 0.3801 0.2488 0.1303; neighbours 8 O at 2.32–2.53 Å
Ca ×2 at 0.0000 0.8811 0.0000; neighbours 8 O at 2.34–2.56 Å
Y ×2 at 0.5000 0.6205 0.5000; neighbours 8 O at 2.29–2.45 Å
Al ×4 at 0.9988 0.0003 0.7484; neighbours 6 O at 1.90–2.00 Å
Al ×4 at 0.3788 0.7480 0.1265; neighbours 4 O at 1.72–1.84 Å
Al ×4 at 0.7507 0.5035 0.3815; neighbours 4 O at 1.72–1.83 Å
Al ×2 at 0.5000 0.8787 0.5000; neighbours 4 O at 1.74–1.81 Å
Al ×4 at 0.7475 0.5020 0.8759; neighbours 4 O at 1.73–1.85 Å
Al ×4 at 0.0002 0.4995 0.7505; neighbours 6 O at 1.92–1.95 Å
Al ×4 at 0.8785 0.7522 0.6265; neighbours 4 O at 1.73–1.84 Å
Al ×2 at 0.0000 0.6175 0.0000; neighbours 4 O at 1.72–1.82 Å
Al ×2 at 0.0000 0.8751 0.5000; neighbours 4 O at 1.73–1.78 Å
Cr ×4 at 0.7539 0.7508 0.2509; neighbours 6 O at 1.78–2.01 Å
Cr ×4 at 0.7540 0.7547 0.7535; neighbours 6 O at 1.78–1.98 Å
Si ×2 at 0.5000 0.6267 0.0000; neighbours 4 O at 1.63 Å
O ×4 at 0.6478 0.4495 0.8680; neighbours 2 Al at 1.75–1.92 Å, 2 Ca at 2.30–2.46 Å
O ×4 at 0.5474 0.4663 0.4460; neighbours 2 Al at 1.73–1.91 Å, 1 Y at 2.29 Å, 1 Ca at 2.49 Å
O ×4 at 0.4650 0.6468 0.2707; neighbours 2 Al at 1.74–1.93 Å, 1 Ca at 2.35 Å, 1 Y at 2.39 Å
O ×4 at 0.2835 0.7876 0.1442; neighbours 1 Cr at 1.78 Å, 1 Al at 1.84 Å, 2 Ca at 2.42–2.66 Å
O ×4 at 0.5469 0.5437 0.9498; neighbours 1 Si at 1.63 Å, 1 Al at 2.00 Å, 2 Ca at 2.34–2.55 Å
O ×4 at 0.2097 0.8961 0.2405; neighbours 1 Cr at 1.79 Å, 1 Al at 1.83 Å, 2 Ca at 2.41–2.56 Å
O ×4 at 0.3966 0.7783 0.4398; neighbours 1 Al at 1.81 Å, 1 Cr at 1.90 Å, 1 Y at 2.32 Å, 1 Ca at 2.54 Å
O ×4 at 0.4449 0.9651 0.3430; neighbours 2 Al at 1.74–1.95 Å, 2 Ca at 2.33–2.38 Å
O ×4 at 0.7012 0.6005 0.7288; neighbours 1 Al at 1.78 Å, 1 Cr at 1.98 Å, 1 Ca at 2.34 Å, 1 Y at 2.45 Å
O ×4 at 0.5976 0.7127 0.1407; neighbours 1 Si at 1.65 Å, 1 Cr at 2.01 Å, 2 Ca at 2.34–2.52 Å
O ×4 at 0.7197 0.2943 0.5729; neighbours 1 Al at 1.77 Å, 1 Cr at 1.90 Å, 2 Ca at 2.33–2.45 Å
O ×4 at 0.6475 0.5514 0.3656; neighbours 2 Al at 1.72–1.90 Å, 2 Ca at 2.32–2.44 Å
O ×4 at 0.7897 0.6084 0.3221; neighbours 1 Al at 1.79 Å, 1 Cr at 1.81 Å, 2 Ca at 2.35–2.56 Å
O ×4 at 0.4635 0.8527 0.1622; neighbours 2 Al at 1.72–1.92 Å, 2 Ca at 2.33–2.44 Å
O ×4 at 0.8542 0.4477 0.5662; neighbours 2 Al at 1.72–1.92 Å, 2 Ca at 2.35–2.43 Å
O ×4 at 0.3543 0.0525 0.0645; neighbours 2 Al at 1.73–1.92 Å, 2 Ca at 2.33–2.42 Å
O ×4 at 0.7913 0.3884 0.8258; neighbours 1 Cr at 1.78 Å, 1 Al at 1.85 Å, 2 Ca at 2.39–2.55 Å
O ×4 at 0.7215 0.7039 0.0715; neighbours 1 Al at 1.76 Å, 1 Cr at 1.89 Å, 2 Ca at 2.32–2.41 Å
O ×4 at 0.9637 0.6474 0.6627; neighbours 2 Al at 1.73–1.93 Å, 2 Ca at 2.32–2.45 Å
O ×4 at 0.7823 0.7106 0.6422; neighbours 1 Cr at 1.79 Å, 1 Al at 1.84 Å, 2 Ca at 2.42–2.62 Å
O ×4 at 0.9443 0.5337 0.8424; neighbours 2 Al at 1.72–1.94 Å, 2 Ca at 2.35–2.40 Å
O ×4 at 0.1037 0.7803 0.6498; neighbours 1 Al at 1.78 Å, 1 Cr at 1.82 Å, 2 Ca at 2.36–2.48 Å
O ×4 at 0.9642 0.8544 0.7693; neighbours 2 Al at 1.74–1.92 Å, 2 Ca at 2.36–2.40 Å
O ×4 at 0.8936 0.7168 0.9356; neighbours 1 Cr at 1.81 Å, 1 Al at 1.82 Å, 2 Ca at 2.40–2.53 Å
Volume 866.5 Å³ per formula unit, formation energy −3.079 eV/atom

### Cs2CaAl4Si4O16
Space group P1 (No. 1), 81 atoms in the conventional cell
Cell: a = 12.073 Å, b = 12.212 Å, c = 12.369 Å, α = 90.25 °, β = 90.26 °, γ = 90.75 °
Cs: neighbours 6 to 10 O at 2.86–4.05 Å
Ca: neighbours 5 O at 2.19–2.74 Å
Al: neighbours 4 O at 1.67–1.82 Å
Si: neighbours 4 O at 1.58–1.66 Å
O: neighbours 0 to 2 Si at 1.58–1.66 Å, 0 to 3 Cs at 2.86–4.05 Å, 0 to 2 Al at 1.67–1.82 Å, 0 to 2 Ca at 2.19–2.74 Å
Volume 607.8 Å³ per formula unit, formation energy −3.160 eV/atom

### Ca2CuAlO5
Space group Ima2 (No. 46), 36 atoms in the conventional cell
Cell: a = 14.236 Å, b = 5.602 Å, c = 5.222 Å
Ca ×8 at 0.8921 0.9660 0.0044; neighbours 8 O at 2.30–2.85 Å
Al ×4 at 0.7500 0.4202 0.0422; neighbours 4 O at 1.74–1.79 Å
Cu ×4 at 0.0000 0.0000 0.4938; neighbours 6 O at 1.92–2.11 Å
O ×4 at 0.7500 0.3579 0.3783; neighbours 2 Al at 1.78 Å, 2 Ca at 2.34 Å
O ×8 at 0.8544 0.9313 0.4705; neighbours 1 Al at 1.74 Å, 1 Cu at 2.11 Å, 3 Ca at 2.30–2.85 Å
O ×8 at 0.5152 0.2460 0.7465; neighbours 2 Cu at 1.92 Å, 4 Ca at 2.44–2.51 Å
Volume 104.1 Å³ per formula unit, formation energy −2.588 eV/atom

### Ca2AlF7
Space group Pnma (No. 62), 40 atoms in the conventional cell
Cell: a = 7.656 Å, b = 6.965 Å, c = 9.502 Å
Ca ×4 at 0.3036 0.2500 0.3941; neighbours 8 F at 2.25–3.00 Å
Ca ×4 at 0.6157 0.2500 0.7585; neighbours 7 F at 2.23–2.37 Å
Al ×4 at 0.8112 0.2500 0.4433; neighbours 6 F at 1.77–1.81 Å
F ×8 at 0.1301 0.9285 0.6854; neighbours 1 Al at 1.80 Å, 2 Ca at 2.30–2.40 Å
F ×8 at 0.2490 0.9261 0.4252; neighbours 1 Al at 1.81 Å, 2 Ca at 2.31–2.37 Å
F ×4 at 0.6265 0.7500 0.3712; neighbours 3 Ca at 2.23–2.29 Å
F ×4 at 0.9679 0.7500 0.4914; neighbours 1 Al at 1.80 Å, 2 Ca at 2.30–2.35 Å
F ×4 at 0.9035 0.7500 0.8737; neighbours 1 Al at 1.77 Å, 2 Ca at 2.25–3.00 Å
Volume 126.7 Å³ per formula unit, formation energy −4.125 eV/atom

### CaAl2F10
Space group C2 (No. 5), 26 atoms in the conventional cell
Cell: a = 8.960 Å, b = 6.326 Å, c = 7.094 Å, β = 116.27 °
Ca ×2 at 0.0000 0.5467 0.5000; neighbours 7 F at 2.23–2.50 Å
Al ×4 at 0.0124 0.0258 0.2550; neighbours 6 F at 1.71–1.92 Å
F ×4 at 0.2935 0.4056 0.1178; neighbours 1 Al at 1.92 Å
F ×4 at 0.7253 0.5425 0.3860; neighbours 1 Al at 1.72 Å, 1 Ca at 2.23 Å
F ×2 at 0.0000 0.9418 0.5000; neighbours 2 Al at 1.87 Å, 1 Ca at 2.50 Å
F ×2 at 0.0000 0.0736 0.0000; neighbours 2 Al at 1.79 Å
F ×4 at 0.9933 0.7406 0.2037; neighbours 1 Al at 1.83 Å, 1 Ca at 2.41 Å
F ×4 at 0.9527 0.2762 0.2798; neighbours 1 Al at 1.71 Å, 1 Ca at 2.23 Å
Volume 180.3 Å³ per formula unit, formation energy −3.187 eV/atom

### CaAlF5
Space group C2/c (No. 15), 28 atoms in the conventional cell
Cell: a = 8.694 Å, b = 6.291 Å, c = 7.301 Å, β = 114.95 °
Ca ×4 at 0.5000 0.9562 0.2500; neighbours 7 F at 2.20–2.50 Å
Al ×4 at 0.0000 0.0000 0.5000; neighbours 6 F at 1.75–1.86 Å
F ×8 at 0.2215 0.0180 0.6135; neighbours 1 Al at 1.75 Å, 1 Ca at 2.20 Å
F ×4 at 0.5000 0.4411 0.7500; neighbours 2 Al at 1.86 Å, 1 Ca at 2.50 Å
F ×8 at 0.4883 0.2167 0.0270; neighbours 1 Al at 1.80 Å, 2 Ca at 2.28–2.34 Å
Volume 90.5 Å³ per formula unit, formation energy −4.066 eV/atom